# Crystal structure (calculated, machine-learned potential, ±0.7 kcal/mol per atom)

### Rb4Hf3S14
Space group C2/c (No. 15), 84 atoms in the conventional cell
Cell: a = 21.551 Å, b = 8.181 Å, c = 13.280 Å, β = 111.64 °
Rb ×8 at 0.7045 0.3191 0.1095; neighbours 10 S at 3.24–3.74 Å
Rb ×8 at 0.9350 0.2629 0.3547; neighbours 10 S at 3.29–3.88 Å
Hf ×8 at 0.6683 0.2502 0.4111; neighbours 7 S at 2.43–2.74 Å
Hf ×4 at 0.0000 0.7652 0.2500; neighbours 8 S at 2.54–2.67 Å
S ×8 at 0.5412 0.3517 0.1012; neighbours 1 S at 2.09 Å, 1 Hf at 2.55 Å, 3 Rb at 3.36–3.49 Å
S ×8 at 0.5681 0.0750 0.4174; neighbours 1 S at 2.09 Å, 2 Hf at 2.62–2.67 Å, 2 Rb at 3.33–3.70 Å
S ×8 at 0.5855 0.4910 0.3690; neighbours 1 S at 2.09 Å, 2 Hf at 2.58–2.67 Å, 3 Rb at 3.61–3.88 Å
S ×8 at 0.5968 0.1642 0.2008; neighbours 1 S at 2.09 Å, 2 Hf at 2.54–2.74 Å, 2 Rb at 3.25–3.38 Å
S ×8 at 0.7808 0.2130 0.3941; neighbours 2 Hf at 2.43–2.53 Å, 3 Rb at 3.24–3.63 Å
S ×8 at 0.8298 0.0249 0.1703; neighbours 1 S at 2.09 Å, 1 Hf at 2.50 Å, 4 Rb at 3.29–3.74 Å
S ×8 at 0.8556 0.4428 0.1074; neighbours 1 S at 2.09 Å, 1 Hf at 2.56 Å, 3 Rb at 3.42–3.44 Å
Volume 544.1 Å³ per formula unit, formation energy -625 kcal/mol

* * *

# Crystal structures (±1.2 kcal/mol per atom)

Ba2CuTm2PtO8
Space group Pnma (No. 62), 56 atoms in the conventional cell
Cell: a = 13.085 Å, b = 5.629 Å, c = 10.239 Å
Ba ×4 at 0.4231 0.2500 0.9091; neighbours 12 O at 2.81–3.34 Å
Ba ×4 at 0.2061 0.2500 0.1865; neighbours 11 O at 2.61–3.16 Å
Tm ×4 at 0.4176 0.2500 0.5149; neighbours 7 O at 2.23–2.36 Å
Tm ×4 at 0.1415 0.2500 0.8130; neighbours 7 O at 2.21–2.41 Å
Cu ×4 at 0.4600 0.2500 0.2333; neighbours 5 O at 1.97–2.11 Å
Pt ×4 at 0.1946 0.2500 0.5336; neighbours 6 O at 2.01–2.06 Å
O ×4 at 0.2970 0.2500 0.6861; neighbours 1 Pt at 2.06 Å, 2 Tm at 2.36–2.41 Å, 3 Ba at 2.81 Å
O ×8 at 0.2159 0.5096 0.9433; neighbours 1 Pt at 2.01 Å, 2 Tm at 2.21–2.33 Å, 3 Ba at 2.89–3.13 Å
O ×8 at 0.1142 0.0081 0.6387; neighbours 1 Cu at 2.00 Å, 1 Pt at 2.03 Å, 1 Tm at 2.27 Å, 3 Ba at 2.81–2.89 Å
O ×8 at 0.0077 0.5058 0.8642; neighbours 1 Cu at 1.97 Å, 3 Tm at 2.23–2.33 Å, 2 Ba at 3.16–3.34 Å
O ×4 at 0.5884 0.2500 0.1078; neighbours 1 Pt at 2.01 Å, 1 Cu at 2.11 Å, 4 Ba at 2.61–2.97 Å
Volume 188.5 Å³ per formula unit, formation energy -848 kcal/mol

---

Mg2IrCd
Space group Fm-3m (No. 225), 16 atoms in the conventional cell
Cell: a = 6.441 Å
Mg ×8 at 0.7500 0.2500 0.2500; neighbours 4 Ir at 2.79 Å, 4 Cd at 2.79 Å, 6 Mg at 3.22 Å
Cd ×4 at 0.5000 0.5000 0.5000; neighbours 8 Mg at 2.79 Å, 6 Ir at 3.22 Å
Ir ×4 at 0.5000 0.0000 0.5000; neighbours 8 Mg at 2.79 Å, 6 Cd at 3.22 Å
Volume 66.8 Å³ per formula unit, formation energy -17 kcal/mol